Relaxed crystal structures (computed, ±0.03 eV per atom)

Ga2O3
Space group P1 (No. 1), 80 atoms in the conventional cell
Cell: a = 9.623 Å, b = 9.854 Å, c = 10.089 Å, α = 94.98 °, β = 94.30 °, γ = 91.04 °
Ga: neighbours 4 to 5 O at 1.75–2.27 Å
O: neighbours 2 to 4 Ga at 1.75–2.27 Å
Volume 59.4 Å³ per formula unit, formation energy -10.38 eV per formula unit

---

GaO2
Space group Pnma (No. 62), 12 atoms in the conventional cell
Cell: a = 9.757 Å, b = 2.992 Å, c = 4.085 Å
Ga ×4 at 0.8647 0.2500 0.1008; neighbours 6 O at 1.95–2.02 Å
O ×4 at 0.5663 0.2500 0.3135; neighbours 3 Ga at 2.00–2.02 Å
O ×4 at 0.6880 0.2500 0.8799; neighbours 3 Ga at 1.95 Å
Volume 29.8 Å³ per formula unit, formation energy -4.19 eV per formula unit